Average voltages against K, lowest structures at 0 K (computed, ±0.15 V)

| composition without K | step | K per unit of it | voltage against K metal (V) |
| --- | --- | --- | --- |
| CrCPO7 | K2CrCPO7 to K3CrCPO7 | 2 to 3 | 1.97 |

* * *

Average voltages against K, lowest structures at 0 K (±0.13 V)

| composition without K | step | K per unit of it | voltage against K metal (V) |
| --- | --- | --- | --- |
| CrO2 | CrO2 to KCr4O8 | 0 to 0.25 | 3.50 |
| CrO2 | KCr4O8 to KCrO2 | 0.25 to 1 | 2.09 |
| CrO3 | CrO3 to K2Cr3O9 | 0 to 0.67 | 4.35 |
| CrO4 | K2CrO4 to K3CrO4 | 2 to 3 | 1.41 |
| CrO4 | K3CrO4 to K4CrO4 | 3 to 4 | 0.74 |
| Cr3O8 | Cr3O8 to KCr3O8 | 0 to 1 | 5.08 |